# Crystal structures (calculated, from a machine-learned potential, ±1.2 kcal/mol per atom)

### BaH4O6
Space group C2/c (No. 15), 44 atoms in the conventional cell
Cell: a = 8.449 Å, b = 6.292 Å, c = 8.006 Å, β = 95.63 °
Ba ×4 at 0.5000 0.7183 0.7500
H ×8 at 0.2923 0.0218 0.5413
H ×8 at 0.5930 0.2287 0.6393
O ×8 at 0.1739 0.9775 0.5372
O ×8 at 0.1729 0.8410 0.6856
O ×8 at 0.4630 0.0796 0.5519
Volume 105.9 Å³ per formula unit, formation energy -274 kcal/mol

### ZnCuCr4Se8
Space group F-43m (No. 216), 56 atoms in the conventional cell
Cell: a = 10.390 Å
Zn ×4 at 0.0000 0.0000 0.5000
Cr ×16 at 0.1231 0.8769 0.8769
Cu ×4 at 0.7500 0.2500 0.2500
Se ×16 at 0.8824 0.1176 0.1176
Se ×16 at 0.8655 0.1345 0.6345
Volume 280.4 Å³ per formula unit, formation energy -229 kcal/mol

### Nb3Cr
Space group Immm (No. 71), 8 atoms in the conventional cell
Cell: a = 3.192 Å, b = 4.538 Å, c = 9.064 Å
Nb ×2 at 0.5000 0.5000 0.0000
Nb ×4 at 0.5000 0.0000 0.2396
Cr ×2 at 0.0000 0.0000 0.0000
Volume 65.6 Å³ per formula unit, formation energy 5 kcal/mol

* * *

# BaHR, R = Cl, Br and I, space group P4/nmm (No. 129)

compound: BaHCl, BaHBr, BaHI
a (Å): 4.348, 4.487, 4.676
c (Å): 7.164, 7.324, 7.630
volume per formula unit (Å³): 67.7, 73.7, 83.4
R–Ba distance (Å): 3.19, 3.36, 3.55
energy of formation (kcal/mol): -129, -116, -100

* * *

# BaMgL4O8, L = Ti, V, Cr, Mn, Fe and Co, space group P-31m (No. 162) (±0.03 eV/atom)

| compound | a (Å) | c (Å) | volume per formula unit (Å³) | L–O distance (Å) | formation energy from the elements (eV/atom) |
| --- | --- | --- | --- | --- | --- |
| BaMgTi4O8 | 5.375 | 7.323 | 183.2 | 1.87 | -2.881 |
| BaMgV4O8 | 5.365 | 7.230 | 180.2 | 1.86 | -2.524 |
| BaMgCr4O8 | 5.305 | 7.141 | 174.1 | 1.84 | -2.189 |
| BaMgMn4O8 | 5.352 | 7.101 | 176.2 | 1.85 | -2.142 |
| BaMgFe4O8 | 5.305 | 7.174 | 174.9 | 1.85 | -2.118 |
| BaMgCo4O8 | 5.248 | 7.160 | 170.8 | 1.83 | -1.693 |

* * *

# Crystal structures (±0.03 eV per atom)

### Na2BaMgP2O8
Space group P-3m1 (No. 164), 14 atoms in the conventional cell
Cell: a = 5.302 Å, c = 6.909 Å
Ba ×1 at 0.0000 0.0000 0.5000
Na ×2 at 0.3333 0.6667 0.1774
Mg ×1 at 0.0000 0.0000 0.0000
P ×2 at 0.3333 0.6667 0.7400
O ×2 at 0.3333 0.6667 0.5198
O ×6 at 0.8231 0.6463 0.1805
Volume 168.2 Å³ per formula unit, formation energy -41.07 eV per formula unit

---

### NaBa2MgReO6
Space group C2/m (No. 12), 22 atoms in the conventional cell
Cell: a = 8.129 Å, b = 9.858 Å, c = 5.778 Å, β = 134.50 °
Ba ×4 at 0.5000 0.3155 0.5000
Na ×2 at 0.5000 0.5000 0.0000
Mg ×2 at 0.5000 0.0000 0.5000
Re ×2 at 0.5000 0.0000 0.0000
O ×4 at 0.2348 0.5000 0.4840
O ×4 at 0.7686 0.5000 0.0177
O ×4 at 0.0000 0.3019 0.0000
Volume 165.1 Å³ per formula unit, formation energy -25.16 eV per formula unit

---

### Ba2MgNdNbO6
Space group P1 (No. 1), 11 atoms in the conventional cell
Cell: a = 5.793 Å, b = 5.825 Å, c = 5.913 Å, α = 105.63 °, β = 113.03 °, γ = 96.84 °
Ba ×1 at 0.2209 0.6770 0.3787
Ba ×1 at 0.7842 0.3941 0.6079
Nd ×1 at 0.9867 0.0093 0.8684
Mg ×1 at 0.5687 0.9768 0.0923
Nb ×1 at 0.4772 0.4646 0.9791
O ×1 at 0.7902 0.2789 0.0761
O ×1 at 0.6581 0.7289 0.8612
O ×1 at 0.2207 0.7253 0.9075
O ×1 at 0.3852 0.2388 0.1889
O ×1 at 0.6896 0.7869 0.3650
O ×1 at 0.2185 0.2195 0.6749
Volume 171.1 Å³ per formula unit, formation energy -30.84 eV per formula unit

* * *

# Polymorphs of LiBaMg6 (±7 meV/atom)

1) Amm2, 221.3 Å³ per formula unit, energy above the lowest 56 meV/atom
   Ba: 2 Li at 3.42 Å, 14 Mg at 3.43–4.32 Å, 2 Ba at 5.10 Å
   Li: 6 Mg at 3.00–3.18 Å, 2 Ba at 3.42 Å
   Mg: 1 Li at 3.00 Å, 6 Mg at 3.08–3.29 Å, 2 Ba at 3.55 Å
   Mg: 6 Mg at 3.45–3.48 Å, 4 Ba at 4.32 Å
   Mg: 7 Mg at 3.05–3.48 Å, 2 Li at 3.18 Å, 2 Ba at 3.51–3.92 Å
   Mg: 8 Mg at 3.07–3.45 Å, 2 Ba at 3.43 Å

2) Pm, 218.3 Å³ per formula unit, energy above the lowest 0 meV/atom
   Ba: 2 Li at 3.23–3.93 Å, 14 Mg at 3.56–4.27 Å, 2 Ba at 5.08 Å
   Li: 6 Mg at 2.87–3.10 Å, 2 Ba at 3.23–3.93 Å
   Mg: 1 Li at 2.88 Å, 8 Mg at 3.04–3.26 Å, 2 Ba at 3.56–4.11 Å
   Mg: 1 Li at 2.87 Å, 8 Mg at 3.04–3.26 Å, 2 Ba at 3.70–4.05 Å
   Mg: 9 Mg at 3.09–3.47 Å, 2 Li at 3.10 Å, 2 Ba at 4.27 Å
   Mg: 2 Li at 2.90 Å, 6 Mg at 3.08–3.23 Å, 2 Ba at 3.71 Å
   Mg: 6 Mg at 3.08–3.47 Å, 4 Ba at 3.73–4.06 Å
   Mg: 9 Mg at 3.08–3.47 Å, 2 Ba at 3.64 Å